Mixtures of solids and their lowest-energy products at 0 K (calculated)

PuSe2 + Lu2Se3: no products of lower energy found

La2S3 + Mo: no products of lower energy found

Pm2O3 + TiO2: no products of lower energy found